## Relaxed crystal structure (computed, ±0.7 kcal/mol per atom)

SrCd3S4
Space group R-3m (No. 166), 24 atoms in the conventional cell
Cell: a = 3.940 Å, c = 38.042 Å
Sr ×3 at 0.6667 0.3333 0.3333
Cd ×6 at 0.0000 0.0000 0.2465
Cd ×3 at 0.3333 0.6667 0.1667
S ×6 at 0.3333 0.6667 0.0478
S ×6 at 0.0000 0.0000 0.1268
Volume 170.4 Å³ per formula unit, formation energy -209 kcal/mol
Same arrangement of atoms: SrPb3S4, YbSm3S4, Hf4CN3, Mg3FeO4

## Relaxed crystal structures

### Cd2TeS
Space group P3m1 (No. 156), 4 atoms in the conventional cell
Cell: a = 4.341 Å, c = 7.118 Å
Cd ×1; neighbours 1 S at 2.52 Å, 3 Te at 2.75 Å
Cd ×1; neighbours 3 S at 2.60 Å, 1 Te at 2.80 Å
Te ×1; neighbours 4 Cd at 2.75–2.80 Å
S ×1; neighbours 4 Cd at 2.52–2.60 Å
Volume 116.1 Å³ per formula unit, formation energy -57 kcal/mol

### TlCdS2
Space group P-6m2 (No. 187), 4 atoms in the conventional cell
Cell: a = 3.782 Å, c = 6.945 Å
Tl ×1; neighbours 6 S at 2.87 Å
Cd ×1; neighbours 6 S at 2.71 Å
S ×2; neighbours 3 Cd at 2.71 Å, 3 Tl at 2.87 Å
Volume 86.0 Å³ per formula unit, formation energy -30 kcal/mol

### TlCdS2
Space group P-3m1 (No. 164), 4 atoms in the conventional cell
Cell: a = 3.845 Å, c = 6.821 Å
Tl ×1; neighbours 6 S at 2.90 Å
Cd ×1; neighbours 6 S at 2.70 Å
S ×2; neighbours 3 Cd at 2.70 Å, 3 Tl at 2.90 Å
Volume 87.3 Å³ per formula unit, formation energy -34 kcal/mol

### CdTm4S7
Space group Cm (No. 8), 24 atoms in the conventional cell
Cell: a = 12.511 Å, b = 3.761 Å, c = 11.404 Å, β = 105.67 °
Tm ×2; neighbours 7 S at 2.69–2.95 Å
Tm ×2; neighbours 8 S at 2.65–3.15 Å
Tm ×2; neighbours 6 S at 2.62–2.69 Å
Tm ×2; neighbours 6 S at 2.64–2.71 Å
Cd ×2; neighbours 6 S at 2.59–2.74 Å
S ×2; neighbours 4 Tm at 2.71–2.86 Å, 1 Cd at 2.74 Å
S ×2; neighbours 3 Tm at 2.67–2.81 Å, 2 Cd at 2.73 Å
S ×2; neighbours 5 Tm at 2.69–3.06 Å
S ×2; neighbours 5 Tm at 2.69–2.95 Å
S ×2; neighbours 1 Cd at 2.59 Å, 3 Tm at 2.62–2.69 Å
S ×2; neighbours 4 Tm at 2.63–2.65 Å
S ×2; neighbours 3 Tm at 2.64–3.15 Å, 2 Cd at 2.70 Å
Volume 258.3 Å³ per formula unit, formation energy -574 kcal/mol